Crystal structures (computed, ±0.03 eV per atom)

### CeSe2
Space group P1 (No. 1), 24 atoms in the conventional cell
Cell: a = 5.407 Å, b = 7.485 Å, c = 16.499 Å, α = 92.50 °, β = 92.71 °, γ = 92.30 °
Ce ×1 at 0.8802 0.8825 0.1498
Ce ×1 at 0.3556 0.4047 0.1228
Ce ×1 at 0.3899 0.9038 0.3783
Ce ×1 at 0.9114 0.3795 0.3451
Ce ×1 at 0.9065 0.3755 0.8733
Ce ×1 at 0.3581 0.8394 0.8606
Ce ×1 at 0.8191 0.0162 0.6521
Ce ×1 at 0.3717 0.4867 0.6232
Se ×1 at 0.8922 0.9863 0.3294
Se ×1 at 0.8777 0.4981 0.1827
Se ×1 at 0.8717 0.3959 0.6796
Se ×1 at 0.3965 0.4618 0.8066
Se ×1 at 0.3308 0.1697 0.9721
Se ×1 at 0.3338 0.1026 0.5492
Se ×1 at 0.1198 0.6654 0.0019
Se ×1 at 0.4133 0.3019 0.4382
Se ×1 at 0.4097 0.5447 0.3012
Se ×1 at 0.3904 0.0308 0.1909
Se ×1 at 0.3109 0.8582 0.6845
Se ×1 at 0.8506 0.9826 0.8272
Se ×1 at 0.9359 0.1735 0.0275
Se ×1 at 0.6223 0.6607 0.0028
Se ×1 at 0.0651 0.6332 0.4815
Se ×1 at 0.6869 0.7464 0.5193
Volume 83.2 Å³ per formula unit, formation energy -5.42 eV per formula unit

### CeSe2
Space group P1 (No. 1), 54 atoms in the conventional cell
Cell: a = 11.165 Å, b = 11.248 Å, c = 12.059 Å, α = 90.91 °, β = 90.62 °, γ = 92.81 °
Ce ×1 at 0.1064 0.5102 0.4900
Ce ×1 at 0.0473 0.2411 0.2982
Ce ×1 at 0.6126 0.5876 0.0486
Ce ×1 at 0.1051 0.6012 0.8409
Ce ×1 at 0.7561 0.5473 0.3800
Ce ×1 at 0.9884 0.8604 0.5664
Ce ×1 at 0.4049 0.3746 0.7810
Ce ×1 at 0.8551 0.3663 0.0609
Ce ×1 at 0.7899 0.3844 0.7049
Ce ×1 at 0.3979 0.2501 0.1767
Ce ×1 at 0.7417 0.7436 0.7544
Ce ×1 at 0.2333 0.5926 0.1878
Ce ×1 at 0.7370 0.0809 0.8909
Ce ×1 at 0.3455 0.9527 0.4209
Ce ×1 at 0.1216 0.1216 0.7683
Ce ×1 at 0.0062 0.8887 0.2036
Ce ×1 at 0.6426 0.9540 0.1952
Ce ×1 at 0.3704 0.8575 0.9415
Se ×1 at 0.1497 0.3849 0.7024
Se ×1 at 0.8622 0.1023 0.1275
Se ×1 at 0.7878 0.7370 0.2049
Se ×1 at 0.1882 0.8514 0.7457
Se ×1 at 0.9366 0.2562 0.8650
Se ×1 at 0.2149 0.0577 0.2225
Se ×1 at 0.6315 0.8252 0.9576
Se ×1 at 0.1327 0.7664 0.0338
Se ×1 at 0.1421 0.7555 0.3870
Se ×1 at 0.9443 0.9129 0.8109
Se ×1 at 0.2489 0.2483 0.9611
Se ×1 at 0.6270 0.3447 0.9106
Se ×1 at 0.5580 0.3420 0.5892
Se ×1 at 0.5208 0.1268 0.3432
Se ×1 at 0.6254 0.9734 0.7023
Se ×1 at 0.4843 0.6262 0.2623
Se ×1 at 0.9297 0.0320 0.4024
Se ×1 at 0.5009 0.0749 0.0307
Se ×1 at 0.7770 0.1114 0.6459
Se ×1 at 0.3800 0.7997 0.6652
Se ×1 at 0.3924 0.1009 0.8086
Se ×1 at 0.6209 0.9345 0.4321
Se ×1 at 0.1178 0.0866 0.5102
Se ×1 at 0.8931 0.3451 0.4806
Se ×1 at 0.4063 0.8117 0.2052
Se ×1 at 0.3659 0.5802 0.9542
Se ×1 at 0.7417 0.7777 0.5086
Se ×1 at 0.2941 0.5891 0.6608
Se ×1 at 0.3397 0.1383 0.6187
Se ×1 at 0.6423 0.3935 0.2091
Se ×1 at 0.6129 0.5497 0.5948
Se ×1 at 0.2732 0.3855 0.3544
Se ×1 at 0.9403 0.6183 0.6431
Se ×1 at 0.9813 0.4986 0.2519
Se ×1 at 0.8470 0.5743 0.9137
Se ×1 at 0.1277 0.3721 0.0735
Volume 84.0 Å³ per formula unit, formation energy -5.24 eV per formula unit

### CeSe2
Space group P1 (No. 1), 24 atoms in the conventional cell
Cell: a = 5.582 Å, b = 11.019 Å, c = 11.190 Å, α = 90.59 °, β = 95.37 °, γ = 91.80 °
Ce ×1 at 0.6676 0.7562 0.9274
Ce ×1 at 0.3594 0.2639 0.4791
Ce ×1 at 0.2444 0.9795 0.1935
Ce ×1 at 0.8085 0.4726 0.2807
Ce ×1 at 0.6168 0.2425 0.9922
Ce ×1 at 0.3749 0.7248 0.5169
Ce ×1 at 0.1486 0.0281 0.7822
Ce ×1 at 0.9690 0.4655 0.7416
Se ×1 at 0.7370 0.8663 0.1794
Se ×1 at 0.3326 0.5090 0.3594
Se ×1 at 0.1220 0.1663 0.0153
Se ×1 at 0.8814 0.6457 0.5536
Se ×1 at 0.6544 0.0118 0.8502
Se ×1 at 0.4343 0.5894 0.7406
Se ×1 at 0.1843 0.8310 0.9622
Se ×1 at 0.8689 0.3499 0.5148
Se ×1 at 0.8089 0.8282 0.6663
Se ×1 at 0.3626 0.2805 0.7450
Se ×1 at 0.0351 0.7287 0.2599
Se ×1 at 0.6096 0.2048 0.2505
Se ×1 at 0.4986 0.5117 0.0534
Se ×1 at 0.0097 0.0656 0.4047
Se ×1 at 0.3666 0.9942 0.5210
Se ×1 at 0.9050 0.4841 0.0098
Volume 85.6 Å³ per formula unit, formation energy -5.20 eV per formula unit

### CeSe2
Space group P1 (No. 1), 36 atoms in the conventional cell
Cell: a = 7.255 Å, b = 11.416 Å, c = 12.673 Å, α = 73.81 °, β = 87.20 °, γ = 85.72 °
Ce ×1 at 0.8558 0.4795 0.0498
Ce ×1 at 0.3915 0.5531 0.7684
Ce ×1 at 0.2074 0.7660 0.0384
Ce ×1 at 0.5849 0.1969 0.9662
Ce ×1 at 0.6709 0.1944 0.4188
Ce ×1 at 0.3158 0.8398 0.4656
Ce ×1 at 0.8450 0.9293 0.2434
Ce ×1 at 0.3643 0.0628 0.7178
Ce ×1 at 0.1700 0.2276 0.2849
Ce ×1 at 0.7412 0.8067 0.8572
Ce ×1 at 0.5458 0.6040 0.3032
Ce ×1 at 0.0153 0.3766 0.6259
Se ×1 at 0.5062 0.3848 0.2124
Se ×1 at 0.0694 0.6432 0.8844
Se ×1 at 0.8149 0.7195 0.1195
Se ×1 at 0.3211 0.2884 0.7792
Se ×1 at 0.9812 0.0127 0.4195
Se ×1 at 0.4897 0.8230 0.6789
Se ×1 at 0.2377 0.8091 0.2493
Se ×1 at 0.7945 0.1268 0.6695
Se ×1 at 0.9047 0.4312 0.3837
Se ×1 at 0.3172 0.5543 0.5331
Se ×1 at 0.2015 0.1011 0.0922
Se ×1 at 0.4866 0.9596 0.9444
Se ×1 at 0.6494 0.4029 0.5155
Se ×1 at 0.0591 0.6401 0.6169
Se ×1 at 0.9685 0.0316 0.9972
Se ×1 at 0.2271 0.3155 0.0371
Se ×1 at 0.8052 0.2283 0.1739
Se ×1 at 0.5097 0.6105 0.9645
Se ×1 at 0.2096 0.5101 0.2150
Se ×1 at 0.7695 0.4039 0.8347
Se ×1 at 0.4787 0.0475 0.3028
Se ×1 at 0.0126 0.9523 0.7093
Se ×1 at 0.6937 0.7468 0.4205
Se ×1 at 0.2843 0.2201 0.5069
Volume 83.7 Å³ per formula unit, formation energy -5.20 eV per formula unit

### CeSe2
Space group P1 (No. 1), 12 atoms in the conventional cell
Cell: a = 7.182 Å, b = 7.308 Å, c = 8.227 Å, α = 66.09 °, β = 68.20 °, γ = 84.64 °
Ce ×1 at 0.0289 0.5788 0.8787
Ce ×1 at 0.9931 0.9523 0.2613
Ce ×1 at 0.1433 0.4121 0.4059
Ce ×1 at 0.5871 0.2008 0.8166
Se ×1 at 0.4019 0.7814 0.1242
Se ×1 at 0.8528 0.5921 0.2408
Se ×1 at 0.8382 0.5847 0.6305
Se ×1 at 0.9596 0.0218 0.6263
Se ×1 at 0.2690 0.9169 0.8742
Se ×1 at 0.7551 0.2266 0.0842
Se ×1 at 0.2616 0.3171 0.0869
Se ×1 at 0.3549 0.4924 0.5937
Volume 91.4 Å³ per formula unit, formation energy -4.95 eV per formula unit

### CeSe2
Space group P1 (No. 1), 24 atoms in the conventional cell
Cell: a = 7.902 Å, b = 8.183 Å, c = 11.665 Å, α = 110.15 °, β = 101.26 °, γ = 96.86 °
Ce ×1 at 0.8791 0.8317 0.2387
Ce ×1 at 0.3171 0.4471 0.1845
Ce ×1 at 0.1925 0.8963 0.6745
Ce ×1 at 0.5863 0.5704 0.7882
Ce ×1 at 0.2401 0.7918 0.0121
Ce ×1 at 0.6338 0.8621 0.5018
Ce ×1 at 0.2979 0.1939 0.4243
Ce ×1 at 0.6967 0.2701 0.0681
Se ×1 at 0.3721 0.5839 0.5354
Se ×1 at 0.4785 0.9119 0.8833
Se ×1 at 0.9875 0.5249 0.0494
Se ×1 at 0.9953 0.0556 0.5100
Se ×1 at 0.9675 0.6421 0.7513
Se ×1 at 0.0242 0.1218 0.1563
Se ×1 at 0.4579 0.1350 0.2061
Se ×1 at 0.8523 0.9040 0.7567
Se ×1 at 0.7018 0.1265 0.3681
Se ×1 at 0.2679 0.8042 0.2996
Se ×1 at 0.4805 0.1470 0.6433
Se ×1 at 0.7894 0.3170 0.8525
Se ×1 at 0.5535 0.6338 0.0601
Se ×1 at 0.7209 0.5597 0.3261
Se ×1 at 0.2213 0.4341 0.8025
Se ×1 at 0.2858 0.2349 0.9071
Volume 85.0 Å³ per formula unit, formation energy -5.17 eV per formula unit